# Crystal structures (calculated, ±0.05 eV per atom)

CeB2C
Space group R-3m (No. 166), 36 atoms in the conventional cell
Cell: a = 6.611 Å, c = 11.192 Å
Ce ×6 at 0.3333 0.6667 0.3542
Ce ×3 at 0.0000 0.0000 0.0000
B ×18 at 0.6084 0.9417 0.1667
C ×9 at 0.8333 0.6667 0.1667
Volume 47.1 Å³ per formula unit, formation energy -2.33 eV per formula unit

Ce10B9C12
Space group P4_12_12 (No. 92), 124 atoms in the conventional cell
Cell: a = 8.406 Å, c = 24.970 Å
Ce ×8 at 0.4955 0.1974 0.5815
Ce ×8 at 0.7952 0.3045 0.6797
Ce ×8 at 0.5969 0.9202 0.7091
Ce ×8 at 0.3930 0.6994 0.9470
Ce ×8 at 0.9976 0.1066 0.4392
B ×8 at 0.8977 0.2075 0.9683
B ×8 at 0.3701 0.4892 0.1103
B ×4 at 0.0901 0.9099 0.2500
B ×8 at 0.6288 0.1258 0.1178
B ×8 at 0.2957 0.2092 0.4761
C ×8 at 0.2958 0.9937 0.9308
C ×8 at 0.4024 0.4932 0.0522
C ×8 at 0.7199 0.0138 0.4854
C ×8 at 0.8996 0.4043 0.4387
C ×8 at 0.1008 0.8065 0.4081
C ×8 at 0.3109 0.8098 0.6678
Volume 441.1 Å³ per formula unit, formation energy -14.49 eV per formula unit